Crystal structures (computed, ±0.05 eV per atom)

Tc2FeAl
Space group Pm (No. 6), 4 atoms in the conventional cell
Cell: a = 2.664 Å, b = 4.174 Å, c = 5.003 Å, β = 102.53 °
Al ×1 at 0.3521 0.5000 0.2615; neighbours 4 Fe at 2.53–2.95 Å, 8 Tc at 2.57–3.20 Å, 2 Al at 2.66 Å
Fe ×1 at 0.1093 0.0000 0.4900; neighbours 8 Tc at 2.52–3.09 Å, 4 Al at 2.53–2.95 Å, 2 Fe at 2.66 Å
Tc ×1 at 0.6347 0.0000 0.9958; neighbours 4 Fe at 2.52–3.09 Å, 6 Tc at 2.59–2.93 Å, 4 Al at 2.67–2.95 Å
Tc ×1 at 0.9039 0.5000 0.7526; neighbours 4 Al at 2.57–3.20 Å, 4 Fe at 2.59–3.06 Å, 6 Tc at 2.59–2.93 Å
Volume 54.3 Å³ per formula unit, formation energy -0.25 eV per formula unit

---

CsVOF4
Space group Pnma (No. 62), 28 atoms in the conventional cell
Cell: a = 5.358 Å, b = 6.270 Å, c = 13.753 Å
Cs ×4 at 0.5490 0.7500 0.3692; neighbours 11 F at 3.01–3.59 Å, 4 O at 3.28–3.92 Å
V ×4 at 0.0314 0.2500 0.3612; neighbours 1 O at 1.58 Å, 5 F at 1.81–2.25 Å
O ×4 at 0.8710 0.2500 0.4573; neighbours 1 V at 1.58 Å, 4 Cs at 3.28–3.92 Å
F ×8 at 0.0542 0.9666 0.3382; neighbours 1 V at 1.81 Å, 3 Cs at 3.01–3.16 Å
F ×4 at 0.7669 0.2500 0.2740; neighbours 2 V at 1.86–2.25 Å, 2 Cs at 3.59 Å
F ×4 at 0.3379 0.2500 0.4164; neighbours 1 V at 1.81 Å, 3 Cs at 3.01–3.40 Å
Volume 115.5 Å³ per formula unit, formation energy -20.50 eV per formula unit

---

Li9Co7O16
Space group P2/m (No. 10), 32 atoms in the conventional cell
Cell: a = 4.914 Å, b = 5.603 Å, c = 9.298 Å, β = 100.49 °
Li ×2 at 0.0000 0.2632 0.0000; neighbours 6 O at 2.03–2.12 Å
Li ×2 at 0.2557 0.5000 0.2441; neighbours 6 O at 1.97–2.13 Å
Li ×2 at 0.2567 0.0000 0.2489; neighbours 6 O at 1.97–2.10 Å
Li ×2 at 0.5000 0.7510 0.5000; neighbours 6 O at 2.07–2.09 Å
Li ×1 at 0.5000 0.5000 0.0000; neighbours 6 O at 1.99–2.03 Å
Co ×1 at 0.5000 0.0000 0.0000; neighbours 6 O at 1.87–1.91 Å
Co ×4 at 0.7515 0.2518 0.2472; neighbours 6 O at 1.87–1.93 Å
Co ×1 at 0.0000 0.5000 0.5000; neighbours 6 O at 1.91 Å
Co ×1 at 0.0000 0.0000 0.5000; neighbours 6 O at 1.90 Å
O ×2 at 0.1495 0.0000 0.8719; neighbours 3 Co at 1.91 Å, 3 Li at 2.10 Å
O ×4 at 0.4041 0.2350 0.1248; neighbours 2 Co at 1.87 Å, 4 Li at 1.97–2.12 Å
O ×2 at 0.1299 0.5000 0.8616; neighbours 2 Co at 1.87 Å, 4 Li at 1.97–2.03 Å
O ×4 at 0.8993 0.7502 0.6191; neighbours 3 Co at 1.91–1.93 Å, 3 Li at 2.07–2.13 Å
O ×2 at 0.6518 0.5000 0.3689; neighbours 3 Co at 1.91 Å, 3 Li at 2.08 Å
O ×2 at 0.6537 0.0000 0.3695; neighbours 3 Co at 1.90–1.93 Å, 3 Li at 2.07 Å
Volume 251.7 Å³ per formula unit, formation energy -55.90 eV per formula unit

---

Na4CuH8P6O22
Space group P-1 (No. 2), 41 atoms in the conventional cell
Cell: a = 7.015 Å, b = 7.791 Å, c = 8.323 Å, α = 85.03 °, β = 77.81 °, γ = 82.38 °
Na ×2 at 0.6515 0.5782 0.7982; neighbours 6 O at 2.30–2.53 Å
Na ×2 at 0.8974 0.6788 0.4117; neighbours 6 O at 2.35–2.70 Å
Cu ×1 at 0.0000 0.0000 0.0000; neighbours 6 O at 1.95–2.29 Å
P ×2 at 0.5585 0.7923 0.1598; neighbours 4 O at 1.47–1.61 Å
P ×2 at 0.7871 0.9845 0.7051; neighbours 4 O at 1.47–1.61 Å
P ×2 at 0.6559 0.2878 0.5126; neighbours 4 O at 1.48–1.62 Å
H ×2 at 0.7547 0.2129 0.1909; neighbours 1 O at 0.98 Å
H ×2 at 0.7379 0.2488 0.0083; neighbours 1 O at 0.98 Å
H ×2 at 0.0417 0.5871 0.8329; neighbours 1 O at 0.97 Å
H ×2 at 0.9513 0.6059 0.1073; neighbours 1 O at 0.97 Å
O ×2 at 0.5370 0.3213 0.9263; neighbours 1 P at 1.49 Å, 2 Na at 2.34–2.53 Å
O ×2 at 0.7657 0.8169 0.0932; neighbours 1 P at 1.47 Å, 1 Cu at 2.29 Å
O ×2 at 0.5702 0.0220 0.8164; neighbours 2 P at 1.60 Å
O ×2 at 0.5440 0.7207 0.3494; neighbours 2 P at 1.61 Å, 1 Na at 2.61 Å
O ×2 at 0.9284 0.0647 0.7793; neighbours 1 P at 1.50 Å, 1 Cu at 2.01 Å, 1 Na at 2.70 Å
O ×2 at 0.8246 0.7999 0.6702; neighbours 1 P at 1.47 Å, 2 Na at 2.30–2.35 Å
O ×2 at 0.7634 0.0944 0.5378; neighbours 2 P at 1.60 Å
O ×2 at 0.7740 0.4148 0.5557; neighbours 1 P at 1.48 Å, 3 Na at 2.39–2.45 Å
O ×2 at 0.6000 0.3020 0.3504; neighbours 1 P at 1.48 Å, 1 Na at 2.41 Å
O ×2 at 0.8339 0.2095 0.0783; neighbours 2 H at 0.98 Å, 1 Cu at 1.95 Å
O ×2 at 0.9859 0.4820 0.8251; neighbours 2 H at 0.97 Å, 2 Na at 2.37–2.42 Å
Volume 439.9 Å³ per formula unit, formation energy -83.28 eV per formula unit

---

Li7Mn3Si2O12
Space group C2/m (No. 12), 48 atoms in the conventional cell
Cell: a = 4.970 Å, b = 8.289 Å, c = 9.585 Å, β = 97.05 °
Li ×4 at 0.7536 0.5000 0.7599; neighbours 6 O at 2.01–2.11 Å
Li ×2 at 0.5000 0.5000 0.0000; neighbours 6 O at 2.04–2.13 Å
Li ×8 at 0.7403 0.6627 0.2445; neighbours 6 O at 1.96–2.28 Å
Mn ×2 at 0.0000 0.5000 0.5000; neighbours 6 O at 1.91–2.19 Å, 2 Mn at 2.76 Å
Mn ×4 at 0.0000 0.8332 0.5000; neighbours 6 O at 1.90–2.17 Å, 2 Mn at 2.76 Å
Si ×4 at 0.0000 0.6679 0.0000; neighbours 6 O at 1.81–1.85 Å
O ×4 at 0.5981 0.5000 0.3770; neighbours 3 Mn at 1.92–2.19 Å, 3 Li at 2.04–2.05 Å
O ×8 at 0.1603 0.1855 0.8976; neighbours 2 Si at 1.81–1.85 Å, 4 Li at 1.96–2.28 Å
O ×8 at 0.9003 0.6668 0.6207; neighbours 3 Mn at 1.90–2.17 Å, 3 Li at 2.07–2.11 Å
O ×4 at 0.9037 0.5000 0.1042; neighbours 2 Si at 1.81 Å, 4 Li at 2.01–2.13 Å
Volume 195.9 Å³ per formula unit, formation energy -58.99 eV per formula unit

---

RbK2AsCl6
Space group Fm-3m (No. 225), 40 atoms in the conventional cell
Cell: a = 10.899 Å
K ×8 at 0.7500 0.7500 0.2500; neighbours 12 Cl at 3.86 Å
Rb ×4 at 0.5000 0.0000 0.5000; neighbours 6 Cl at 2.99 Å
As ×4 at 0.5000 0.5000 0.5000; neighbours 6 Cl at 2.46 Å
Cl ×24 at 0.7259 0.0000 0.0000; neighbours 1 As at 2.46 Å, 1 Rb at 2.99 Å, 4 K at 3.86 Å
Volume 323.7 Å³ per formula unit, formation energy -15.57 eV per formula unit

---

CoMn3O8
Space group R-3m (No. 166), 36 atoms in the conventional cell
Cell: a = 5.671 Å, c = 13.624 Å
Mn ×9 at 0.8333 0.6667 0.6667; neighbours 6 O at 1.90 Å
Co ×3 at 0.0000 0.0000 0.5000; neighbours 6 O at 1.88 Å
O ×6 at 0.0000 0.0000 0.2619; neighbours 3 Mn at 1.90 Å
O ×18 at 0.2968 0.1484 0.4132; neighbours 1 Co at 1.88 Å, 2 Mn at 1.90 Å
Volume 126.5 Å³ per formula unit, formation energy -18.30 eV per formula unit

---

Ti17N6O24
Space group P2/c (No. 13), 94 atoms in the conventional cell
Cell: a = 10.581 Å, b = 9.536 Å, c = 12.449 Å, β = 121.57 °
Ti ×4 at 0.2777 0.8566 0.8543; neighbours 5 O at 1.87–2.14 Å, 1 N at 1.88 Å
Ti ×4 at 0.0456 0.8599 0.9701; neighbours 5 O at 1.85–2.13 Å, 1 N at 1.91 Å
Ti ×4 at 0.1638 0.1984 0.9153; neighbours 4 O at 1.92–2.14 Å, 2 N at 1.99–2.01 Å
Ti ×4 at 0.4504 0.3599 0.0244; neighbours 5 O at 1.85–2.12 Å, 1 N at 1.95 Å
Ti ×4 at 0.6662 0.3018 0.9162; neighbours 4 O at 1.91–2.13 Å, 2 N at 1.93–2.02 Å
Ti ×4 at 0.7933 0.6403 0.8542; neighbours 5 O at 1.90–2.05 Å, 1 N at 2.05 Å, 1 Ti at 2.90 Å
Ti ×2 at 0.5000 0.2002 0.2500; neighbours 4 O at 1.95–2.15 Å, 2 N at 2.03 Å
Ti ×4 at 0.6214 0.8650 0.1898; neighbours 5 O at 1.82–2.14 Å, 1 N at 2.00 Å
Ti ×4 at 0.8792 0.6323 0.3102; neighbours 5 O at 1.74–2.21 Å, 1 N at 2.02 Å, 1 Ti at 2.90 Å
N ×4 at 0.1775 0.7764 0.9272; neighbours 3 Ti at 1.88–1.93 Å
N ×4 at 0.3307 0.2699 0.0819; neighbours 4 Ti at 1.95–2.05 Å
N ×2 at 0.5000 0.7721 0.2500; neighbours 4 Ti at 2.00 Å
N ×2 at 0.0000 0.7320 0.2500; neighbours 4 Ti at 1.99–2.02 Å
O ×4 at 0.0714 0.0484 0.9525; neighbours 3 Ti at 1.85–2.12 Å
O ×4 at 0.0401 0.3116 0.9783; neighbours 4 Ti at 1.95–2.14 Å
O ×4 at 0.2538 0.0483 0.8718; neighbours 3 Ti at 1.87–2.02 Å
O ×4 at 0.2893 0.3120 0.8546; neighbours 4 Ti at 1.95–2.14 Å
O ×4 at 0.5408 0.1896 0.9775; neighbours 4 Ti at 1.95–2.13 Å
O ×4 at 0.7507 0.4514 0.8727; neighbours 3 Ti at 1.90–2.05 Å
O ×4 at 0.7863 0.1851 0.8543; neighbours 4 Ti at 1.93–2.21 Å
O ×4 at 0.5759 0.4518 0.9579; neighbours 3 Ti at 1.85–2.09 Å
O ×4 at 0.3748 0.3136 0.3132; neighbours 4 Ti at 1.95–2.15 Å
O ×4 at 0.4198 0.0481 0.3009; neighbours 3 Ti at 1.82–2.14 Å
O ×4 at 0.8638 0.1755 0.3180; neighbours 3 Ti at 1.89–2.05 Å
O ×4 at 0.0913 0.4548 0.2018; neighbours 2 Ti at 1.74–1.92 Å
Volume 535.1 Å³ per formula unit, formation energy -133.31 eV per formula unit